Crystal structure (calculated, from a machine-learned potential, ±0.05 eV/atom)

### Hf3Ga
Space group I4/mmm (No. 139), 8 atoms in the conventional cell
Cell: a = 4.190 Å, c = 9.131 Å
Hf ×4 at 0.0000 0.5000 0.2500
Hf ×2 at 0.5000 0.5000 0.0000
Ga ×2 at 0.5000 0.5000 0.5000
Volume 80.2 Å³ per formula unit, formation energy -0.264 eV/atom